Crystal structures (computed, machine-learned potential, ±1.2 kcal/mol per atom)

### Na3IrN6O12
Space group R-3m (No. 166), 66 atoms in the conventional cell
Cell: a = 7.902 Å, c = 14.618 Å
Na ×6 at 0.3333 0.6667 0.9331; neighbours 6 O at 2.31 Å
Na ×3 at 0.3333 0.6667 0.1667; neighbours 12 O at 2.58–2.85 Å
Ir ×3 at 0.6667 0.3333 0.3333; neighbours 6 N at 2.06 Å
N ×18 at 0.1260 0.8740 0.0770; neighbours 2 O at 1.23 Å, 1 Ir at 2.06 Å
O ×18 at 0.9175 0.4587 0.1722; neighbours 1 N at 1.23 Å, 2 Na at 2.31–2.85 Å
O ×18 at 0.4610 0.5390 0.2965; neighbours 1 N at 1.24 Å, 2 Na at 2.31–2.58 Å
Volume 263.5 Å³ per formula unit, formation energy -362 kcal/mol
Same arrangement of atoms: Na3CoN6O12, Na3RhN6O12

### Ni4IrN4
Space group P-1 (No. 2), 18 atoms in the conventional cell
Cell: a = 4.762 Å, b = 5.009 Å, c = 8.222 Å, α = 76.35 °, β = 80.31 °, γ = 82.13 °
Ni ×2 at 0.7651 0.7841 0.7852; neighbours 4 N at 1.90–1.98 Å
Ni ×2 at 0.2207 0.8759 0.0424; neighbours 3 N at 1.83–1.86 Å
Ni ×2 at 0.1177 0.6850 0.4015; neighbours 3 N at 1.88–2.02 Å
Ni ×2 at 0.6808 0.1367 0.3959; neighbours 3 N at 1.88–1.91 Å
Ir ×2 at 0.6556 0.6942 0.2101; neighbours 4 N at 1.96–2.04 Å
N ×2 at 0.4139 0.9158 0.3637; neighbours 4 Ni at 1.88–1.91 Å, 1 Ir at 1.99 Å
N ×2 at 0.9052 0.7552 0.9923; neighbours 3 Ni at 1.83–1.90 Å, 1 Ir at 1.96 Å
N ×2 at 0.4324 0.5306 0.0722; neighbours 1 N at 1.33 Å, 2 Ni at 1.86–1.98 Å, 1 Ir at 2.04 Å
N ×2 at 0.0716 0.5804 0.6564; neighbours 4 Ni at 1.89–2.02 Å, 1 Ir at 2.02 Å
Volume 93.4 Å³ per formula unit, formation energy 103 kcal/mol

### IrN9O12
Space group P1 (No. 1), 22 atoms in the conventional cell
Cell: a = 7.505 Å, b = 7.803 Å, c = 7.816 Å, α = 87.26 °, β = 61.65 °, γ = 61.41 °
Ir ×1 at 0.0694 0.8483 0.7418; neighbours 3 O at 1.74–1.98 Å, 1 N at 1.79 Å
N ×1 at 0.8715 0.6713 0.4701; neighbours 1 O at 1.15 Å
N ×1 at 0.3950 0.3167 0.4494; neighbours 1 O at 1.15 Å
N ×1 at 0.9089 0.1287 0.5097; neighbours 2 O at 1.14–1.58 Å
N ×1 at 0.9238 0.9364 0.1666; neighbours 2 O at 1.19–1.36 Å
N ×1 at 0.4035 0.0199 0.9137; neighbours 2 O at 1.23–1.26 Å
N ×1 at 0.2704 0.7608 0.4773; neighbours 1 O at 1.15 Å, 1 Ir at 1.79 Å
N ×1 at 0.8786 0.3803 0.0600; neighbours 1 N at 1.13 Å
N ×1 at 0.8306 0.4507 0.9476; neighbours 1 N at 1.13 Å, 1 O at 1.19 Å
N ×1 at 0.2951 0.3591 0.0517; neighbours 1 O at 1.11 Å
O ×1 at 0.3075 0.2254 0.4641; neighbours 1 N at 1.15 Å
O ×1 at 0.7854 0.2904 0.5161; neighbours 1 N at 1.14 Å
O ×1 at 0.6943 0.7157 0.4849; neighbours 1 N at 1.15 Å
O ×1 at 0.1151 0.6225 0.8128; neighbours 1 Ir at 1.74 Å
O ×1 at 0.3449 0.0880 0.0872; neighbours 1 N at 1.26 Å
O ×1 at 0.1200 0.7996 0.1069; neighbours 1 N at 1.19 Å
O ×1 at 0.8643 0.9970 0.0259; neighbours 1 N at 1.36 Å, 1 Ir at 1.98 Å
O ×1 at 0.8792 0.1089 0.7219; neighbours 1 N at 1.58 Å, 1 Ir at 1.90 Å
O ×1 at 0.7777 0.5258 0.8308; neighbours 1 N at 1.19 Å
O ×1 at 0.4402 0.1251 0.7941; neighbours 1 N at 1.23 Å
O ×1 at 0.4309 0.3790 0.0540; neighbours 1 N at 1.11 Å
O ×1 at 0.3938 0.7504 0.3136; neighbours 1 N at 1.15 Å
Volume 344.1 Å³ per formula unit, formation energy 86 kcal/mol

### Tl3IrN6O12
Space group P1 (No. 1), 22 atoms in the conventional cell
Cell: a = 6.447 Å, b = 7.695 Å, c = 10.421 Å, α = 71.20 °, β = 85.01 °, γ = 70.45 °
Tl ×1 at 0.0118 0.7535 0.6075; neighbours 3 O at 2.49–2.57 Å
Tl ×1 at 0.2645 0.2768 0.3262; neighbours 4 O at 2.64–2.86 Å, 2 N at 2.87–3.06 Å
Tl ×1 at 0.5440 0.6699 0.3610; neighbours 4 O at 2.60–3.04 Å, 2 N at 2.67–2.99 Å
Ir ×1 at 0.8341 0.0579 0.3157; neighbours 2 N at 1.71 Å, 1 O at 1.94 Å
N ×1 at 0.1738 0.7589 0.0860; neighbours 1 N at 1.10 Å
N ×1 at 0.6621 0.9851 0.2440; neighbours 1 Ir at 1.71 Å, 2 Tl at 2.67–3.06 Å
N ×1 at 0.7067 0.2512 0.3750; neighbours 1 Ir at 1.72 Å, 2 Tl at 2.87–2.99 Å
N ×1 at 0.8691 0.1887 0.6851; neighbours 1 N at 1.10 Å
N ×1 at 0.7672 0.3394 0.6737; neighbours 1 N at 1.10 Å
N ×1 at 0.0950 0.8691 0.9916; neighbours 1 N at 1.10 Å
O ×1 at 0.6260 0.8379 0.9905; neighbours 1 O at 1.21 Å
O ×1 at 0.4371 0.4797 0.8835; neighbours 1 O at 1.21 Å
O ×1 at 0.4274 0.8808 0.7110; neighbours 1 O at 1.21 Å
O ×1 at 0.2094 0.4777 0.5066; neighbours 1 O at 1.34 Å, 3 Tl at 2.57–3.04 Å
O ×1 at 0.4100 0.0497 0.6581; neighbours 1 O at 1.21 Å
O ×1 at 0.5048 0.4034 0.9994; neighbours 1 O at 1.21 Å
O ×1 at 0.2352 0.9271 0.4431; neighbours 1 O at 1.50 Å, 3 Tl at 2.49–2.64 Å
O ×1 at 0.0120 0.5664 0.4429; neighbours 1 O at 1.34 Å, 3 Tl at 2.57–2.98 Å
O ×1 at 0.5491 0.0124 0.9471; neighbours 1 O at 1.21 Å
O ×1 at 0.9737 0.4501 0.9910; neighbours 1 O at 1.21 Å
O ×1 at 0.0352 0.3062 0.9561; neighbours 1 O at 1.21 Å
O ×1 at 0.1518 0.9580 0.3051; neighbours 1 O at 1.50 Å, 1 Ir at 1.94 Å, 2 Tl at 2.71–2.86 Å
Volume 461.1 Å³ per formula unit, formation energy 97 kcal/mol